# Crystal structures (calculated, ±0.05 eV/atom)

CeHoZn2
Space group Fm-3m (No. 225), 16 atoms in the conventional cell
Cell: a = 7.213 Å
Ce ×4 at 0.5000 0.5000 0.5000
Ho ×4 at 0.0000 0.5000 0.5000
Zn ×8 at 0.2500 0.7500 0.7500
Volume 93.8 Å³ per formula unit, formation energy -0.325 eV/atom
Same arrangement of atoms: BaHg2Bi, NaTl2Pb, Mg2PrY, ScRuGa2

Co3V2N4
Space group C2/c (No. 15), 36 atoms in the conventional cell
Cell: a = 8.374 Å, b = 7.140 Å, c = 5.612 Å, β = 91.54 °
V ×8 at 0.6781 0.1267 0.1512
Co ×8 at 0.8794 0.1100 0.5164
Co ×4 at 0.5000 0.8337 0.2500
N ×8 at 0.3920 0.6603 0.0300
N ×8 at 0.6471 0.1103 0.4905
Volume 83.9 Å³ per formula unit, formation energy -0.214 eV/atom

Sr2NdMn3O9
Space group P-3c1 (No. 165), 30 atoms in the conventional cell
Cell: a = 5.409 Å, c = 13.091 Å
Sr ×4 at 0.3333 0.6667 0.4178
Nd ×2 at 0.0000 0.0000 0.7500
Mn ×2 at 0.0000 0.0000 0.5000
Mn ×4 at 0.3333 0.6667 0.1662
O ×6 at 0.0000 0.5526 0.2500
O ×12 at 0.3267 0.1979 0.9122
Volume 165.8 Å³ per formula unit, formation energy -2.714 eV/atom
Same arrangement of atoms: Sr2PrMn3O9, BaLa2Mn3O9, CaLa2Mn3O9, PbLa2Mn3O9

Ca2FeNb2O8
Space group C2/c (No. 15), 52 atoms in the conventional cell
Cell: a = 18.684 Å, b = 6.285 Å, c = 5.409 Å, β = 91.92 °
Ca ×8 at 0.2077 0.6839 0.2429
Nb ×8 at 0.3882 0.6506 0.2455
Fe ×4 at 0.5000 0.1403 0.2500
O ×8 at 0.4293 0.6258 0.9126
O ×8 at 0.4435 0.8492 0.4196
O ×8 at 0.3166 0.5558 0.4950
O ×8 at 0.3162 0.1493 0.6610
Volume 158.7 Å³ per formula unit, formation energy -2.823 eV/atom